## Crystal structures (computed, from a machine-learned potential, ±1.2 kcal/mol per atom)

Li7Co3Mn2O12
Space group Pm (No. 6), 24 atoms in the conventional cell
Cell: a = 4.967 Å, b = 2.820 Å, c = 13.916 Å, β = 90.97 °
Li ×1 at 0.4949 0.0000 0.0057; neighbours 6 O at 1.93–2.21 Å
Li ×1 at 0.3392 0.5000 0.8380; neighbours 6 O at 1.99–2.18 Å
Li ×1 at 0.1589 0.0000 0.6724; neighbours 6 O at 2.03–2.15 Å
Li ×1 at 0.0005 0.5000 0.4948; neighbours 6 O at 1.98–2.16 Å
Li ×1 at 0.6703 0.5000 0.1731; neighbours 6 O at 2.08–2.27 Å
Li ×1 at 0.8500 0.0000 0.3183; neighbours 6 O at 1.87–2.32 Å
Li ×1 at 0.1662 0.0000 0.1714; neighbours 6 O at 1.98–2.11 Å
Mn ×1 at 0.0072 0.5000 0.0035; neighbours 6 O at 1.76–2.04 Å
Mn ×1 at 0.4976 0.0000 0.5000; neighbours 6 O at 1.86–1.94 Å
Co ×1 at 0.8310 0.0000 0.8316; neighbours 6 O at 1.90–1.93 Å
Co ×1 at 0.6647 0.5000 0.6672; neighbours 6 O at 1.89–1.95 Å
Co ×1 at 0.3322 0.5000 0.3297; neighbours 6 O at 1.83–2.05 Å
O ×1 at 0.8463 0.0000 0.0713; neighbours 2 Mn at 1.88 Å, 4 Li at 1.96–2.19 Å
O ×1 at 0.6928 0.5000 0.9075; neighbours 2 Co at 1.90 Å, 3 Li at 1.99–2.21 Å, 1 Mn at 2.04 Å
O ×1 at 0.5265 0.0000 0.7442; neighbours 3 Co at 1.91–1.92 Å, 3 Li at 2.07–2.14 Å
O ×1 at 0.3543 0.5000 0.5801; neighbours 2 Mn at 1.94 Å, 1 Co at 1.95 Å, 3 Li at 2.10–2.15 Å
O ×1 at 0.0222 0.5000 0.2567; neighbours 1 Co at 1.83 Å, 5 Li at 1.87–2.08 Å
O ×1 at 0.1971 0.0000 0.4189; neighbours 1 Mn at 1.86 Å, 2 Co at 2.00 Å, 3 Li at 2.02–2.20 Å
O ×1 at 0.1354 0.0000 0.9164; neighbours 1 Co at 1.90 Å, 2 Mn at 1.97 Å, 3 Li at 2.06–2.16 Å
O ×1 at 0.9684 0.5000 0.7514; neighbours 3 Co at 1.89–1.93 Å, 3 Li at 2.03–2.18 Å
O ×1 at 0.8045 0.0000 0.5878; neighbours 2 Co at 1.93 Å, 1 Mn at 1.94 Å, 3 Li at 2.10–2.16 Å
O ×1 at 0.6449 0.5000 0.4278; neighbours 2 Mn at 1.89 Å, 3 Li at 1.98–2.32 Å, 1 Co at 2.05 Å
O ×1 at 0.3084 0.5000 0.0714; neighbours 1 Mn at 1.76 Å, 5 Li at 1.93–2.27 Å
O ×1 at 0.4865 0.0000 0.2606; neighbours 2 Co at 1.88 Å, 4 Li at 1.96–2.08 Å
Volume 194.9 Å³ per formula unit, formation energy -1060 kcal/mol

---

Mg5MnSb4
Space group P3m1 (No. 156), 10 atoms in the conventional cell
Cell: a = 4.518 Å, c = 14.335 Å
Mg ×1 at 0.0000 0.0000 0.9990; neighbours 6 Sb at 3.08 Å
Mg ×1 at 0.0000 0.0000 0.5016; neighbours 6 Sb at 3.07 Å
Mg ×1 at 0.3333 0.6667 0.1836; neighbours 4 Sb at 2.80–2.92 Å, 3 Mg at 3.23 Å
Mg ×1 at 0.6667 0.3333 0.8143; neighbours 4 Sb at 2.79–2.86 Å, 3 Mn at 3.20 Å
Mg ×1 at 0.6667 0.3333 0.3167; neighbours 4 Sb at 2.80–2.92 Å, 3 Mg at 3.23 Å
Mn ×1 at 0.3333 0.6667 0.6849; neighbours 4 Sb at 2.79–2.86 Å, 3 Mg at 3.20 Å
Sb ×1 at 0.3333 0.6667 0.8844; neighbours 6 Mg at 2.79–3.08 Å, 1 Mn at 2.86 Å
Sb ×1 at 0.3333 0.6667 0.3875; neighbours 7 Mg at 2.80–3.08 Å
Sb ×1 at 0.6667 0.3333 0.6151; neighbours 3 Mn at 2.79 Å, 4 Mg at 2.86–3.07 Å
Sb ×1 at 0.6667 0.3333 0.1128; neighbours 7 Mg at 2.80–3.08 Å
Volume 253.4 Å³ per formula unit, formation energy -100 kcal/mol

---

Sr10P6BrO24F
Space group P3 (No. 143), 42 atoms in the conventional cell
Cell: a = 9.781 Å, c = 7.226 Å
Sr ×1 at 0.3333 0.6667 0.5016; neighbours 9 O at 2.56–2.89 Å
Sr ×1 at 0.0000 0.0000 0.9905; neighbours 9 O at 2.60–2.70 Å
Sr ×1 at 0.0000 0.0000 0.4842; neighbours 9 O at 2.48–3.16 Å
Sr ×1 at 0.3333 0.6667 0.0061; neighbours 9 O at 2.57–2.76 Å
Sr ×3 at 0.4094 0.0590 0.7413; neighbours 8 O at 2.42–3.36 Å, 1 Br at 2.97 Å
Sr ×3 at 0.9022 0.5788 0.2530; neighbours 1 F at 2.48 Å, 6 O at 2.48–2.82 Å, 1 Br at 3.27 Å
P ×3 at 0.7002 0.9678 0.7514; neighbours 4 O at 1.53 Å
P ×3 at 0.6335 0.7075 0.2478; neighbours 4 O at 1.54 Å
Br ×1 at 0.6667 0.3333 0.9391; neighbours 6 Sr at 2.97–3.27 Å
O ×3 at 0.7398 0.0867 0.5926; neighbours 1 P at 1.54 Å, 4 Sr at 2.55–3.29 Å
O ×3 at 0.5761 0.6059 0.0717; neighbours 1 P at 1.54 Å, 3 Sr at 2.52–2.76 Å
O ×3 at 0.5798 0.5960 0.4159; neighbours 1 P at 1.54 Å, 3 Sr at 2.46–2.89 Å
O ×3 at 0.7620 0.0591 0.9331; neighbours 1 P at 1.53 Å, 3 Sr at 2.55–2.85 Å
O ×3 at 0.7890 0.8760 0.7217; neighbours 1 P at 1.54 Å, 3 Sr at 2.42–2.65 Å
O ×3 at 0.5501 0.8055 0.2589; neighbours 1 P at 1.54 Å, 3 Sr at 2.48–2.61 Å
O ×3 at 0.5205 0.8512 0.7550; neighbours 1 P at 1.54 Å, 4 Sr at 2.57–3.36 Å
O ×3 at 0.8142 0.8129 0.2473; neighbours 1 P at 1.54 Å, 3 Sr at 2.50–2.82 Å
F ×1 at 0.6667 0.3333 0.3593; neighbours 3 Sr at 2.48 Å
Volume 598.6 Å³ per formula unit, formation energy -3206 kcal/mol

---

MnCO3
Space group R-3c (No. 167), 30 atoms in the conventional cell
Cell: a = 4.763 Å, c = 15.509 Å
Mn ×6 at 0.6667 0.3333 0.8333; neighbours 6 O at 2.18 Å
C ×6 at 0.6667 0.3333 0.5833; neighbours 3 O at 1.28 Å
O ×18 at 0.0000 0.2695 0.7500; neighbours 1 C at 1.28 Å, 2 Mn at 2.18 Å
Volume 50.8 Å³ per formula unit, formation energy -218 kcal/mol

---

KZrN3O11
Space group Pc (No. 7), 64 atoms in the conventional cell
Cell: a = 9.521 Å, b = 6.273 Å, c = 17.914 Å, β = 119.72 °
K ×2 at 0.3063 0.0413 0.8558; neighbours 10 O at 2.78–3.36 Å
K ×2 at 0.6118 0.4806 0.1478; neighbours 10 O at 2.79–3.45 Å
Zr ×2 at 0.8838 0.0204 0.9414; neighbours 10 O at 2.13–2.54 Å
Zr ×2 at 0.0281 0.5466 0.0664; neighbours 9 O at 2.08–2.32 Å
N ×2 at 0.7734 0.8870 0.0579; neighbours 3 O at 1.19–1.31 Å
N ×2 at 0.3978 0.5554 0.9410; neighbours 3 O at 1.25 Å
N ×2 at 0.5997 0.8787 0.8127; neighbours 3 O at 1.20–1.29 Å
N ×2 at 0.3298 0.6261 0.1937; neighbours 3 O at 1.20–1.29 Å
N ×2 at 0.9492 0.1786 0.8201; neighbours 3 O at 1.20–1.28 Å
N ×2 at 0.9930 0.3063 0.1813; neighbours 3 O at 1.20–1.29 Å
O ×2 at 0.0263 0.7393 0.9702; neighbours 1 O at 1.50 Å, 2 Zr at 2.10–2.13 Å
O ×2 at 0.0814 0.8727 0.0494; neighbours 1 O at 1.50 Å, 2 Zr at 2.13–2.17 Å
O ×2 at 0.8583 0.3609 0.9656; neighbours 1 O at 1.51 Å, 2 Zr at 2.08–2.22 Å
O ×2 at 0.0280 0.3018 0.9872; neighbours 1 O at 1.51 Å, 2 Zr at 2.09–2.13 Å
O ×2 at 0.6138 0.0113 0.8709; neighbours 1 N at 1.29 Å, 1 Zr at 2.23 Å, 1 K at 2.81 Å
O ×2 at 0.2934 0.5239 0.1239; neighbours 1 N at 1.29 Å, 1 Zr at 2.21 Å, 1 K at 2.86 Å
O ×2 at 0.0331 0.0365 0.8757; neighbours 1 N at 1.28 Å, 1 Zr at 2.25 Å, 1 K at 2.79 Å
O ×2 at 0.9018 0.4644 0.1393; neighbours 1 N at 1.29 Å, 1 Zr at 2.23 Å, 1 K at 2.84 Å
O ×2 at 0.7346 0.8063 0.8250; neighbours 1 N at 1.27 Å, 1 Zr at 2.29 Å, 1 K at 3.32 Å
O ×2 at 0.2093 0.6805 0.2014; neighbours 1 N at 1.27 Å, 1 Zr at 2.32 Å, 1 K at 3.00 Å
O ×2 at 0.8149 0.2195 0.8159; neighbours 1 N at 1.27 Å, 1 Zr at 2.36 Å, 1 K at 3.25 Å
O ×2 at 0.1014 0.2646 0.1619; neighbours 1 N at 1.27 Å, 1 Zr at 2.31 Å
O ×2 at 0.4714 0.8304 0.7528; neighbours 1 N at 1.20 Å, 2 K at 3.24–3.41 Å
O ×2 at 0.4676 0.6654 0.2460; neighbours 1 N at 1.20 Å, 1 K at 2.95 Å
O ×2 at 0.9958 0.2654 0.7765; neighbours 1 N at 1.20 Å, 1 K at 2.93 Å
O ×2 at 0.9734 0.2074 0.2326; neighbours 1 N at 1.20 Å, 2 K at 3.23–3.45 Å
O ×2 at 0.7356 0.8453 0.1106; neighbours 1 N at 1.19 Å, 1 K at 2.80 Å
O ×2 at 0.3318 0.5760 0.8616; neighbours 1 N at 1.25 Å, 2 K at 2.93–3.36 Å
O ×2 at 0.7914 0.7423 0.0107; neighbours 1 N at 1.31 Å, 2 Zr at 2.31–2.54 Å
O ×2 at 0.4341 0.7167 0.9884; neighbours 1 N at 1.25 Å, 2 K at 2.90 Å
O ×2 at 0.7991 0.0731 0.0417; neighbours 1 N at 1.26 Å, 1 Zr at 2.33 Å
O ×2 at 0.4296 0.3728 0.9746; neighbours 1 N at 1.26 Å, 2 K at 2.78 Å
Volume 232.3 Å³ per formula unit, formation energy -388 kcal/mol

---

Pt2PbBi
Space group P-6m2 (No. 187), 4 atoms in the conventional cell
Cell: a = 4.271 Å, c = 5.486 Å
Bi ×1 at 0.3333 0.6667 0.5000; neighbours 6 Pt at 2.82 Å
Pt ×2 at 0.6667 0.3333 0.7510; neighbours 2 Pt at 2.73–2.75 Å, 3 Pb at 2.82 Å, 3 Bi at 2.82 Å
Pb ×1 at 0.0000 0.0000 0.0000; neighbours 6 Pt at 2.82 Å
Volume 86.7 Å³ per formula unit, formation energy -17 kcal/mol

---

Li5TaO5
Space group C2/c (No. 15), 44 atoms in the conventional cell
Cell: a = 5.652 Å, b = 9.180 Å, c = 8.949 Å, β = 104.42 °
Li ×8 at 0.3426 0.8858 0.9591; neighbours 5 O at 1.93–2.33 Å
Li ×8 at 0.6238 0.3251 0.5601; neighbours 4 O at 1.89–2.07 Å
Li ×4 at 0.5000 0.1702 0.7500; neighbours 5 O at 1.98–2.06 Å
Ta ×4 at 0.5000 0.5877 0.7500; neighbours 5 O at 1.86–2.00 Å
O ×8 at 0.3126 0.1123 0.9117; neighbours 5 Li at 1.98–2.12 Å, 1 Ta at 2.00 Å
O ×8 at 0.3411 0.6691 0.8938; neighbours 4 Li at 1.89–2.07 Å, 1 Ta at 1.90 Å
O ×4 at 0.5000 0.3854 0.7500; neighbours 1 Ta at 1.86 Å, 5 Li at 1.98–2.33 Å
Volume 112.4 Å³ per formula unit, formation energy -643 kcal/mol

---

NiIn2S4
Space group Imma (No. 74), 28 atoms in the conventional cell
Cell: a = 7.366 Å, b = 7.448 Å, c = 10.433 Å
In ×4 at 0.5000 0.7500 0.3670; neighbours 4 S at 2.46 Å
In ×4 at 0.0000 0.0000 0.5000; neighbours 6 S at 2.57 Å
Ni ×4 at 0.2500 0.7500 0.7500; neighbours 6 S at 2.43–2.45 Å
S ×8 at 0.5000 0.4675 0.2450; neighbours 2 Ni at 2.45 Å, 2 In at 2.46–2.57 Å
S ×8 at 0.2409 0.7500 0.5172; neighbours 1 Ni at 2.43 Å, 3 In at 2.47–2.58 Å
Volume 143.1 Å³ per formula unit, formation energy -108 kcal/mol